Crystal structures (computed, from a machine-learned potential, ±0.05 eV per atom)

### Li3CdTl2
Space group P4/mmm (No. 123), 6 atoms in the conventional cell
Cell: a = 3.353 Å, c = 9.925 Å
Li ×2 at 0.0000 0.0000 0.8355; neighbours 4 Tl at 2.88 Å, 4 Cd at 2.88 Å
Li ×1 at 0.0000 0.0000 0.5000; neighbours 8 Tl at 2.92 Å
Tl ×2 at 0.5000 0.5000 0.3286; neighbours 8 Li at 2.88–2.92 Å, 1 Cd at 3.26 Å, 5 Tl at 3.35–3.40 Å
Cd ×1 at 0.5000 0.5000 0.0000; neighbours 8 Li at 2.88 Å, 2 Tl at 3.26 Å, 4 Cd at 3.35 Å
Volume 111.6 Å³ per formula unit, formation energy -1.60 eV per formula unit

### Nd2TeS2
Space group P-3m1 (No. 164), 5 atoms in the conventional cell
Cell: a = 4.582 Å, c = 7.635 Å
Nd ×2 at 0.6667 0.3333 0.7347; neighbours 4 S at 2.75–2.83 Å, 3 Te at 3.33 Å
Te ×1 at 0.0000 0.0000 0.0000; neighbours 6 Nd at 3.33 Å
S ×2 at 0.3333 0.6667 0.6358; neighbours 4 Nd at 2.75–2.83 Å
Volume 138.8 Å³ per formula unit, formation energy -10.91 eV per formula unit

### Na3CoO3
Space group P2_1/c (No. 14), 28 atoms in the conventional cell
Cell: a = 3.880 Å, b = 10.981 Å, c = 10.112 Å, β = 101.30 °
Na ×4 at 0.5958 0.4319 0.6339; neighbours 4 O at 2.31–2.34 Å
Na ×4 at 0.7772 0.9821 0.6153; neighbours 4 O at 2.29–2.34 Å
Na ×4 at 0.9936 0.2316 0.9825; neighbours 4 O at 2.28–2.44 Å
Co ×4 at 0.6905 0.6906 0.7546; neighbours 3 O at 1.76 Å
O ×4 at 0.5354 0.6378 0.5890; neighbours 1 Co at 1.76 Å, 4 Na at 2.28–2.34 Å
O ×4 at 0.7289 0.5932 0.8965; neighbours 1 Co at 1.77 Å, 4 Na at 2.29–2.42 Å
O ×4 at 0.8629 0.8399 0.7844; neighbours 1 Co at 1.77 Å, 4 Na at 2.29–2.44 Å
Volume 105.6 Å³ per formula unit, formation energy -10.41 eV per formula unit

### Li4Co2MnO7
Space group P1 (No. 1), 28 atoms in the conventional cell
Cell: a = 4.855 Å, b = 5.692 Å, c = 8.480 Å, α = 91.14 °, β = 95.44 °, γ = 106.60 °
Li ×1 at 0.8454 0.2140 0.7097; neighbours 6 O at 2.06–2.14 Å
Li ×1 at 0.7250 0.9255 0.4364; neighbours 6 O at 2.04–2.17 Å
Li ×1 at 0.2775 0.0660 0.5764; neighbours 6 O at 1.98–2.17 Å
Li ×1 at 0.1454 0.7855 0.2905; neighbours 6 O at 1.95–2.11 Å
Li ×1 at 0.5720 0.6403 0.1440; neighbours 6 O at 1.99–2.11 Å
Li ×1 at 0.9980 0.5033 0.9912; neighbours 6 O at 2.04–2.16 Å
Li ×1 at 0.4384 0.3642 0.8499; neighbours 6 O at 1.97–2.18 Å
Li ×1 at 0.8561 0.7126 0.7119; neighbours 6 O at 2.00–2.05 Å
Mn ×1 at 0.9986 0.9965 0.9954; neighbours 6 O at 1.84–1.96 Å
Mn ×1 at 0.2873 0.5750 0.5758; neighbours 6 O at 1.86–1.96 Å
Co ×1 at 0.7139 0.4288 0.4294; neighbours 6 O at 1.90–1.93 Å
Co ×1 at 0.5721 0.1443 0.1435; neighbours 6 O at 1.89–1.94 Å
Co ×1 at 0.4283 0.8561 0.8559; neighbours 6 O at 1.90–1.94 Å
Co ×1 at 0.1429 0.2860 0.2866; neighbours 6 O at 1.90–1.92 Å
O ×1 at 0.1488 0.0293 0.8030; neighbours 1 Mn at 1.84 Å, 1 Co at 1.92 Å, 4 Li at 2.03–2.14 Å
O ×1 at 0.0032 0.7263 0.4983; neighbours 1 Mn at 1.90 Å, 1 Co at 1.90 Å, 4 Li at 1.95–2.06 Å
O ×1 at 0.5461 0.8758 0.6476; neighbours 1 Mn at 1.86 Å, 1 Co at 1.90 Å, 4 Li at 1.98–2.08 Å
O ×1 at 0.4246 0.5863 0.3658; neighbours 2 Co at 1.91 Å, 1 Mn at 1.96 Å, 3 Li at 2.07–2.10 Å
O ×1 at 0.8512 0.4392 0.2232; neighbours 3 Co at 1.90–1.93 Å, 3 Li at 2.08–2.16 Å
O ×1 at 0.2795 0.3007 0.0824; neighbours 2 Co at 1.91 Å, 1 Mn at 1.95 Å, 3 Li at 2.07–2.18 Å
O ×1 at 0.7132 0.1587 0.9369; neighbours 1 Mn at 1.91 Å, 2 Co at 1.94 Å, 3 Li at 2.07–2.11 Å
O ×1 at 0.5584 0.4001 0.6279; neighbours 1 Mn at 1.89 Å, 1 Co at 1.90 Å, 4 Li at 2.01–2.06 Å
O ×1 at 0.4341 0.1305 0.3451; neighbours 3 Co at 1.89–1.92 Å, 3 Li at 2.07–2.17 Å
O ×1 at 0.0024 0.2704 0.4918; neighbours 2 Co at 1.91 Å, 1 Mn at 1.95 Å, 3 Li at 2.05–2.10 Å
O ×1 at 0.8636 0.9878 0.2063; neighbours 2 Co at 1.91 Å, 1 Mn at 1.96 Å, 3 Li at 2.10–2.13 Å
O ×1 at 0.2883 0.8430 0.0633; neighbours 1 Mn at 1.91 Å, 2 Co at 1.93 Å, 3 Li at 2.08–2.11 Å
O ×1 at 0.7193 0.7040 0.9331; neighbours 1 Mn at 1.85 Å, 1 Co at 1.93 Å, 4 Li at 1.99–2.09 Å
O ×1 at 0.1665 0.5500 0.7786; neighbours 1 Mn at 1.86 Å, 1 Co at 1.90 Å, 4 Li at 1.97–2.12 Å
Volume 111.6 Å³ per formula unit, formation energy -27.19 eV per formula unit